Relaxed crystal structures (calculated, machine-learned potential, ±0.7 kcal/mol per atom)

### Sc2Zr2SiS5O24
Space group P1 (No. 1), 102 atoms in the conventional cell
Cell: a = 8.789 Å, b = 8.800 Å, c = 22.703 Å, α = 89.73 °, β = 89.92 °, γ = 60.17 °
Zr: neighbours 6 O at 1.88–2.23 Å
Sc: neighbours 6 O at 1.88–2.20 Å
Si: neighbours 4 O at 1.59–1.65 Å
S: neighbours 4 O at 1.44–1.48 Å
O: neighbours 0 to 1 S at 1.44–1.48 Å, 0 to 1 Sc at 1.88–2.20 Å, 0 to 1 Zr at 1.88–2.23 Å, 0 to 1 Si at 1.59–1.65 Å
Volume 507.8 Å³ per formula unit, formation energy -1936 kcal/mol

---

### TlScS2O8
Space group P-3m1 (No. 164), 12 atoms in the conventional cell
Cell: a = 5.227 Å, c = 7.916 Å
Sc ×1; neighbours 6 O at 2.06 Å
Tl ×1; neighbours 6 O at 3.11 Å
S ×2; neighbours 4 O at 1.44–1.47 Å
O ×6; neighbours 1 S at 1.47 Å, 1 Sc at 2.06 Å
O ×2; neighbours 1 S at 1.44 Å, 3 Tl at 3.11 Å
Volume 187.3 Å³ per formula unit, formation energy -578 kcal/mol

---

### YScS3O12
Space group P3 (No. 143), 102 atoms in the conventional cell
Cell: a = 8.902 Å, c = 23.055 Å
Y ×1; neighbours 6 O at 2.21–2.24 Å
Y ×1; neighbours 6 O at 2.22 Å
Y ×1; neighbours 6 O at 2.21 Å
Y ×1; neighbours 6 O at 2.21 Å
Y ×1; neighbours 6 O at 2.21–2.23 Å
Y ×1; neighbours 6 O at 2.22–2.24 Å
Sc ×1; neighbours 6 O at 2.07–2.09 Å
Sc ×1; neighbours 6 O at 2.07 Å
Sc ×1; neighbours 6 O at 2.06 Å
Sc ×1; neighbours 6 O at 2.06 Å
Sc ×1; neighbours 6 O at 2.07 Å
Sc ×1; neighbours 6 O at 2.07–2.09 Å
S ×3; neighbours 4 O at 1.46 Å
S ×3; neighbours 4 O at 1.46 Å
S ×3; neighbours 4 O at 1.46 Å
S ×3; neighbours 4 O at 1.46 Å
S ×3; neighbours 4 O at 1.46 Å
S ×3; neighbours 4 O at 1.46 Å
O ×3; neighbours 1 S at 1.46 Å, 1 Sc at 2.09 Å
O ×3; neighbours 1 S at 1.46 Å, 1 Y at 2.24 Å
O ×3; neighbours 1 S at 1.47 Å, 1 Sc at 2.09 Å
O ×3; neighbours 1 S at 1.46 Å, 1 Sc at 2.06 Å
O ×3; neighbours 1 S at 1.46 Å, 1 Sc at 2.06 Å
O ×3; neighbours 1 S at 1.46 Å, 1 Sc at 2.08 Å
O ×3; neighbours 1 S at 1.46 Å, 1 Y at 2.22 Å
O ×3; neighbours 1 S at 1.46 Å, 1 Sc at 2.09 Å
O ×3; neighbours 1 S at 1.46 Å, 1 Y at 2.22 Å
O ×3; neighbours 1 S at 1.46 Å, 1 Y at 2.23 Å
O ×3; neighbours 1 S at 1.46 Å, 1 Y at 2.23 Å
O ×3; neighbours 1 S at 1.46 Å, 1 Y at 2.24 Å
O ×3; neighbours 1 S at 1.46 Å, 1 Sc at 2.07 Å
O ×3; neighbours 1 S at 1.47 Å, 1 Y at 2.21 Å
O ×3; neighbours 1 S at 1.46 Å, 1 Sc at 2.07 Å
O ×3; neighbours 1 S at 1.46 Å, 1 Sc at 2.06 Å
O ×3; neighbours 1 S at 1.46 Å, 1 Sc at 2.07 Å
O ×3; neighbours 1 S at 1.46 Å, 1 Sc at 2.07 Å
O ×3; neighbours 1 S at 1.46 Å, 1 Y at 2.22 Å
O ×3; neighbours 1 S at 1.46 Å, 1 Sc at 2.07 Å
O ×3; neighbours 1 S at 1.46 Å, 1 Y at 2.21 Å
O ×3; neighbours 1 S at 1.46 Å, 1 Y at 2.21 Å
O ×3; neighbours 1 S at 1.46 Å, 1 Y at 2.21 Å
O ×3; neighbours 1 S at 1.47 Å, 1 Y at 2.22 Å
Volume 263.7 Å³ per formula unit, formation energy -940 kcal/mol

---

### Se2S2O7
Space group P2_1/c (No. 14), 44 atoms in the conventional cell
Cell: a = 7.472 Å, b = 5.832 Å, c = 17.190 Å, β = 111.08 °
Se ×4; neighbours 2 Se at 2.28 Å
Se ×4; neighbours 2 Se at 2.28 Å
S ×4; neighbours 4 O at 1.42–1.72 Å
S ×4; neighbours 4 O at 1.42–1.55 Å
O ×4; neighbours 1 S at 1.44 Å
O ×4; neighbours 1 S at 1.42 Å
O ×4; neighbours 1 S at 1.44 Å
O ×4; neighbours 2 S at 1.55–1.72 Å
O ×4; neighbours 1 S at 1.46 Å
O ×4; neighbours 1 S at 1.42 Å
O ×4; neighbours 1 S at 1.48 Å
Volume 174.8 Å³ per formula unit, formation energy -225 kcal/mol

---

### Sm4Si2S3O7
Space group I4_1/amd (No. 141), 128 atoms in the conventional cell
Cell: a = 11.779 Å, c = 13.874 Å
Sm ×16; neighbours 6 O at 2.43–2.56 Å, 3 S at 2.85–2.89 Å
Sm ×16; neighbours 4 O at 2.33–3.20 Å, 5 S at 2.81–3.37 Å
Si ×16; neighbours 4 O at 1.62–1.64 Å
S ×4; neighbours 4 Sm at 2.85 Å
S ×4; neighbours 4 Sm at 2.82 Å
S ×16; neighbours 6 Sm at 2.81–3.37 Å
O ×8; neighbours 2 Si at 1.63 Å, 2 Sm at 3.20 Å
O ×16; neighbours 1 Si at 1.64 Å, 3 Sm at 2.33–2.43 Å
O ×32; neighbours 1 Si at 1.62 Å, 3 Sm at 2.43–2.56 Å
Volume 240.6 Å³ per formula unit, formation energy -1191 kcal/mol

---

### Sn2SiS2O12
Space group Cc (No. 9), 204 atoms in the conventional cell
Cell: a = 14.638 Å, b = 8.456 Å, c = 22.443 Å, β = 90.54 °
Si ×4; neighbours 4 O at 1.60–1.63 Å
Si ×4; neighbours 4 O at 1.61–1.62 Å
Si ×4; neighbours 4 O at 1.61 Å
Sn ×4; neighbours 6 O at 1.91–2.11 Å
Sn ×4; neighbours 6 O at 1.91–2.10 Å
Sn ×4; neighbours 6 O at 1.90–2.12 Å
Sn ×4; neighbours 6 O at 1.91–2.13 Å
Sn ×4; neighbours 6 O at 1.88–2.14 Å
Sn ×4; neighbours 6 O at 1.90–2.16 Å
S ×4; neighbours 4 O at 1.46 Å
S ×4; neighbours 4 O at 1.46 Å
S ×4; neighbours 4 O at 1.46 Å
S ×4; neighbours 4 O at 1.46 Å
S ×4; neighbours 4 O at 1.45 Å
S ×4; neighbours 4 O at 1.46 Å
O ×4; neighbours 1 S at 1.46 Å, 1 Sn at 2.11 Å
O ×4; neighbours 1 S at 1.47 Å, 1 Sn at 2.10 Å
O ×4; neighbours 1 Si at 1.61 Å, 1 Sn at 1.91 Å
O ×4; neighbours 1 S at 1.47 Å, 1 Sn at 2.09 Å
O ×4; neighbours 1 Si at 1.60 Å, 1 Sn at 1.91 Å
O ×4; neighbours 1 S at 1.47 Å, 1 Sn at 2.10 Å
O ×4; neighbours 1 Si at 1.61 Å, 1 Sn at 1.90 Å
O ×4; neighbours 1 S at 1.46 Å, 1 Sn at 2.11 Å
O ×4; neighbours 1 S at 1.46 Å, 1 Sn at 2.12 Å
O ×4; neighbours 1 Si at 1.61 Å, 1 Sn at 1.91 Å
O ×4; neighbours 1 S at 1.47 Å, 1 Sn at 2.10 Å
O ×4; neighbours 1 S at 1.47 Å, 1 Sn at 2.13 Å
O ×4; neighbours 1 S at 1.47 Å, 1 Sn at 2.14 Å
O ×4; neighbours 1 S at 1.47 Å, 1 Sn at 2.12 Å
O ×4; neighbours 1 Si at 1.61 Å, 1 Sn at 1.88 Å
O ×4; neighbours 1 S at 1.47 Å, 1 Sn at 2.10 Å
O ×4; neighbours 1 Si at 1.62 Å, 1 Sn at 1.90 Å
O ×4; neighbours 1 S at 1.46 Å, 1 Sn at 2.15 Å
O ×4; neighbours 1 S at 1.45 Å, 1 Sn at 2.08 Å
O ×4; neighbours 1 Si at 1.62 Å, 1 Sn at 1.91 Å
O ×4; neighbours 1 S at 1.47 Å, 1 Sn at 2.09 Å
O ×4; neighbours 1 Si at 1.61 Å, 1 Sn at 1.91 Å
O ×4; neighbours 1 S at 1.47 Å, 1 Sn at 2.09 Å
O ×4; neighbours 1 S at 1.47 Å, 1 Sn at 2.09 Å
O ×4; neighbours 1 S at 1.46 Å, 1 Sn at 2.10 Å
O ×4; neighbours 1 Si at 1.61 Å, 1 Sn at 1.90 Å
O ×4; neighbours 1 S at 1.47 Å, 1 Sn at 2.10 Å
O ×4; neighbours 1 S at 1.47 Å, 1 Sn at 2.10 Å
O ×4; neighbours 1 S at 1.46 Å, 1 Sn at 2.06 Å
O ×4; neighbours 1 Si at 1.62 Å, 1 Sn at 1.91 Å
O ×4; neighbours 1 Si at 1.62 Å, 1 Sn at 1.90 Å
O ×4; neighbours 1 S at 1.46 Å, 1 Sn at 2.11 Å
O ×4; neighbours 1 S at 1.46 Å, 1 Sn at 2.11 Å
O ×4; neighbours 1 S at 1.46 Å, 1 Sn at 2.10 Å
O ×4; neighbours 1 S at 1.46 Å, 1 Sn at 2.16 Å
O ×4; neighbours 1 Si at 1.63 Å, 1 Sn at 1.90 Å
Volume 231.5 Å³ per formula unit, formation energy -733 kcal/mol